Bond lengths by coordination number (calculated)

bond,neighbours,"average length, median (Å)","average length, middle 80% (Å)",crystals,example
Zn(II)–S,3,2.28,2.25–2.34,5,ZnLa3AlS7
Zn(II)–S,4,2.35,2.32–2.38,67,ZnS
Zn(II)–S,6,2.52,2.51–2.56,4,Zn2Ga2S5

---

bond  neighbours  average length, median (Å)  average length, middle 80% (Å)  crystals  example
Zn–N  2           1.84                        1.82–2.06                       17        ZnPb2N2
Zn–N  3           2.00                        1.96–2.05                       49        Zn4RuN4
Zn–N  4           2.05                        1.96–2.16                       130       Zn7SnN6
Zn–N  5           2.13                        2.05–2.27                       7         ZnAlH21B5C6N5O10
Zn–N  6           2.15                        2.13–2.19                       13        ZnC8N6

---

bond  neighbours  average length, median (Å)  average length, middle 80% (Å)  crystals  example
Zn–I  4           2.61                        2.60–2.62                       14        K2ZnI4

---

- Zn(II)–O: neighbours 3, average length, median 1.90 Å, average length, middle 80% 1.89–1.92 Å, crystals 10, example K2Zn6O7
- Zn(II)–O: neighbours 4, average length, median 1.96 Å, average length, middle 80% 1.94–2.00 Å, crystals 127, example K2Zn2Si8O19
- Zn(II)–O: neighbours 5, average length, median 2.08 Å, average length, middle 80% 2.02–2.11 Å, crystals 29, example Zn3P2O8
- Zn(II)–O: neighbours 6, average length, median 2.10 Å, average length, middle 80% 2.07–2.15 Å, crystals 70, example Na7ZnY3P6O24

---

| bond | neighbours | average length, median (Å) | average length, middle 80% (Å) | crystals | example |
| --- | --- | --- | --- | --- | --- |
| P(V)–O | 4 | 1.54 | 1.53–1.55 | 837 | CdP2O6 |

---

- Zn–Se: neighbours 4, average length, median 2.46 Å, average length, middle 80% 2.44–2.49 Å, crystals 100, example ZnLa2Se2O2